Crystal structures (calculated, machine-learned potential, ±0.7 kcal/mol per atom)

Ba3In2Cl2O5
Space group I4/mmm (No. 139), 24 atoms in the conventional cell
Cell: a = 4.220 Å, c = 24.822 Å
Ba ×4 at 0.5000 0.5000 0.1615
Ba ×2 at 0.0000 0.0000 0.5000
In ×4 at 0.5000 0.5000 0.4173
Cl ×4 at 0.0000 0.0000 0.2057
O ×8 at 0.0000 0.5000 0.0939
O ×2 at 0.0000 0.0000 0.0000
Volume 221.1 Å³ per formula unit, formation energy -720 kcal/mol

---

Zn4ZrTiO8
Space group C2/m (No. 12), 28 atoms in the conventional cell
Cell: a = 10.588 Å, b = 5.943 Å, c = 6.134 Å, β = 125.22 °
Zr ×2 at 0.5000 0.5000 0.5000
Ti ×2 at 0.5000 0.5000 0.0000
Zn ×4 at 0.6384 0.0000 0.8943
Zn ×4 at 0.7500 0.7500 0.5000
O ×4 at 0.7377 0.5000 0.7161
O ×8 at 0.4982 0.2730 0.2369
O ×4 at 0.2251 0.0000 0.2337
Volume 157.6 Å³ per formula unit, formation energy -805 kcal/mol

---

Y3Sc2Al3O12
Space group Ia-3d (No. 230), 160 atoms in the conventional cell
Cell: a = 12.289 Å
Y ×24 at 0.5000 0.7500 0.6250
Sc ×16 at 0.2500 0.7500 0.7500
Al ×24 at 0.7500 0.1250 0.0000
O ×96 at 0.0932 0.1930 0.2813
Volume 232.0 Å³ per formula unit, formation energy -1779 kcal/mol